Polymorphs of Mg14NbSiO16 (computed, machine-learned potential, ±20 kJ/mol)

a) P1, 308.7 Å³ per formula unit, relative energy 5.5 kJ/mol
   Mg: 6 O at 1.97–2.26 Å
   Nb: 6 O at 2.11–2.24 Å
   Si: 3 O at 1.65–1.96 Å
   O: 4 to 6 Mg at 1.97–2.26 Å, 0 to 2 Nb at 2.11–2.24 Å, 0 to 1 Si at 1.65–1.96 Å
b) Cm, 309.0 Å³ per formula unit, relative energy 0.0 kJ/mol
   Mg: 6 O at 1.98–2.24 Å
   Nb: 6 O at 2.16–2.22 Å
   Si: 3 O at 1.65–1.91 Å
   O: 4 to 6 Mg at 1.98–2.24 Å, 0 to 2 Nb at 2.16–2.22 Å, 0 to 1 Si at 1.65–1.91 Å

---

Polymorphs of Mg14NbSn (±2 kcal/mol)

1) Amm2, 347.4 Å³ per formula unit, relative energy 0.8 kcal/mol
   Mg: 8 to 12 Mg at 3.01–3.21 Å, 0 to 2 Sn at 3.12–3.17 Å, 0 to 2 Nb at 3.08–3.16 Å
   Nb: 10 Mg at 3.08–3.16 Å, 2 Sn at 3.08 Å
   Sn: 2 Nb at 3.08 Å, 10 Mg at 3.12–3.17 Å
2) P-6m2, 348.1 Å³ per formula unit, relative energy 0.0 kcal/mol
   Mg: 10 to 12 Mg at 3.04–3.26 Å, 0 to 2 Sn at 3.12–3.15 Å, 0 to 2 Nb at 3.04–3.15 Å
   Nb: 12 Mg at 3.04–3.15 Å
   Sn: 12 Mg at 3.12–3.15 Å